# Crystal structures (computed, machine-learned potential, ±6 kJ/mol per atom)

Ac3Pr
Space group P6_3/mmc (No. 194), 8 atoms in the conventional cell
Cell: a = 7.824 Å, c = 6.265 Å
Ac ×6 at 0.1690 0.3379 0.2500
Pr ×2 at 0.3333 0.6667 0.7500
Volume 166.0 Å³ per formula unit, formation energy 14 kJ/mol
Same arrangement of atoms: Y3Bi, Sr3Nd, Sc3Bi, Na3Pt

BaMg6TiO8
Space group Pm (No. 6), 16 atoms in the conventional cell
Cell: a = 4.084 Å, b = 4.085 Å, c = 11.465 Å, β = 90.15 °
Ba ×1 at 0.4975 0.5000 0.9486
Mg ×1 at 0.0007 0.0000 0.4794
Mg ×1 at 0.5006 0.5000 0.4745
Mg ×1 at 0.5021 0.0000 0.6630
Mg ×1 at 0.4993 0.0000 0.2855
Mg ×1 at 0.0018 0.5000 0.6629
Mg ×1 at 0.9992 0.5000 0.2854
Ti ×1 at 0.9985 0.0000 0.0991
O ×1 at 0.0022 0.0000 0.6662
O ×1 at 0.9992 0.0000 0.2860
O ×1 at 0.5020 0.5000 0.6857
O ×1 at 0.4993 0.5000 0.3023
O ×1 at 0.4980 0.0000 0.0977
O ×1 at 0.5007 0.0000 0.4830
O ×1 at 0.9982 0.5000 0.0977
O ×1 at 0.0007 0.5000 0.4830
Volume 191.3 Å³ per formula unit, formation energy −4461 kJ/mol

CaPbI4
Space group Cmmm (No. 65), 12 atoms in the conventional cell
Cell: a = 10.471 Å, b = 10.540 Å, c = 4.690 Å
Ca ×2 at 0.5000 0.0000 0.0000
Pb ×2 at 0.5000 0.5000 0.5000
I ×4 at 0.5000 0.7047 0.0000
I ×4 at 0.3053 0.0000 0.5000
Volume 258.8 Å³ per formula unit, formation energy −679 kJ/mol


# Crystal structures (±5 kJ/mol per atom)

MgH2Se2O8
Space group P2_1/c (No. 14), 26 atoms in the conventional cell
Cell: a = 5.053 Å, b = 8.621 Å, c = 8.184 Å, β = 119.03 °
Mg ×2 at 0.5000 0.0000 0.5000; neighbours 6 O at 2.05–2.08 Å
H ×4 at 0.0784 0.9909 0.8641; neighbours 1 O at 0.99 Å
Se ×4 at 0.8295 0.8170 0.2804; neighbours 4 O at 1.61–1.71 Å
O ×4 at 0.1937 0.0892 0.9096; neighbours 1 H at 0.99 Å, 1 Se at 1.71 Å
O ×4 at 0.8475 0.3547 0.0399; neighbours 1 Se at 1.61 Å, 1 Mg at 2.05 Å
O ×4 at 0.4551 0.3691 0.1956; neighbours 1 Se at 1.61 Å, 1 Mg at 2.06 Å
O ×4 at 0.1910 0.1360 0.2792; neighbours 1 Se at 1.62 Å, 1 Mg at 2.08 Å
Volume 155.9 Å³ per formula unit, formation energy -1576 kJ/mol

---

CaCu3Ge4O12
Space group Im-3 (No. 204), 40 atoms in the conventional cell
Cell: a = 7.181 Å
Ca ×2 at 0.5000 0.5000 0.5000; neighbours 12 O at 2.54 Å
Cu ×6 at 0.0000 0.5000 0.0000; neighbours 4 O at 1.96 Å
Ge ×8 at 0.7500 0.7500 0.7500; neighbours 6 O at 1.89 Å
O ×24 at 0.8146 0.0000 0.3005; neighbours 2 Ge at 1.89 Å, 1 Cu at 1.96 Å, 1 Ca at 2.54 Å
Volume 185.2 Å³ per formula unit, formation energy -3481 kJ/mol

---

MgV2S4
Space group Fd-3m (No. 227), 56 atoms in the conventional cell, origin choice 2
Cell: a = 10.205 Å
Mg ×8 at 0.6250 0.1250 0.1250; neighbours 4 S at 2.40 Å
V ×16 at 0.2500 0.7500 0.5000; neighbours 6 S at 2.45 Å
S ×32 at 0.2393 0.5107 0.5107; neighbours 1 Mg at 2.40 Å, 3 V at 2.45 Å
Volume 132.8 Å³ per formula unit, formation energy -819 kJ/mol

---

Li5Mn6B6O18
Space group P1 (No. 1), 70 atoms in the conventional cell
Cell: a = 8.136 Å, b = 8.626 Å, c = 12.397 Å, α = 69.95 °, β = 71.21 °, γ = 62.21 °
Li: neighbours 4 O at 1.86–2.07 Å
Mn: neighbours 5 O at 1.88–2.34 Å
B: neighbours 3 O at 1.34–1.40 Å
O: neighbours 1 B at 1.34–1.40 Å, 0 to 2 Li at 1.86–2.07 Å, 1 to 2 Mn at 1.88–2.34 Å
Volume 354.6 Å³ per formula unit, formation energy -8256 kJ/mol

---

Li2GaSb
Space group Fm-3m (No. 225), 16 atoms in the conventional cell
Cell: a = 6.675 Å
Li ×8 at 0.7500 0.7500 0.2500; neighbours 4 Ga at 2.89 Å, 4 Sb at 2.89 Å
Ga ×4 at 0.0000 0.0000 0.0000; neighbours 8 Li at 2.89 Å
Sb ×4 at 0.5000 0.5000 0.5000; neighbours 8 Li at 2.89 Å
Volume 74.3 Å³ per formula unit, formation energy -160 kJ/mol

---

Ce10Si8O3
Space group P6/mmm (No. 191), 21 atoms in the conventional cell
Cell: a = 10.729 Å, c = 4.561 Å
Ce ×6 at 0.2108 0.7892 0.0000; neighbours 2 O at 2.78 Å, 6 Si at 3.18–3.22 Å, 1 Ce at 3.92 Å
Ce ×3 at 0.5000 0.0000 0.5000; neighbours 2 O at 2.28 Å, 4 Si at 3.00–3.10 Å
Ce ×1 at 0.0000 0.0000 0.0000; neighbours 12 Si at 3.29 Å, 8 Ce at 3.92–4.56 Å
Si ×2 at 0.6667 0.3333 0.5000; neighbours 9 Ce at 3.10–3.22 Å
Si ×6 at 0.0000 0.7793 0.5000; neighbours 2 Si at 2.37 Å, 7 Ce at 3.00–3.29 Å
O ×3 at 0.5000 0.5000 0.0000; neighbours 6 Ce at 2.28–2.78 Å
Volume 454.7 Å³ per formula unit, formation energy -2983 kJ/mol

---

Al3Sn
Space group Pm-3m (No. 221), 4 atoms in the conventional cell
Cell: a = 4.245 Å
Al ×3 at 0.0000 0.5000 0.5000; neighbours 8 Al at 3.00 Å, 4 Sn at 3.00 Å
Sn ×1 at 0.0000 0.0000 0.0000; neighbours 12 Al at 3.00 Å
Volume 76.5 Å³ per formula unit, formation energy 61 kJ/mol

---

SrMgFeP2O8
Space group P-1 (No. 2), 26 atoms in the conventional cell
Cell: a = 5.488 Å, b = 6.653 Å, c = 9.275 Å, α = 110.10 °, β = 101.27 °, γ = 98.15 °
Sr ×2 at 0.2552 0.7987 0.0542; neighbours 9 O at 2.48–3.34 Å
Mg ×2 at 0.9968 0.4076 0.6513; neighbours 6 O at 2.01–2.43 Å
Fe ×2 at 0.6340 0.8455 0.5563; neighbours 6 O at 1.98–2.33 Å
P ×2 at 0.3886 0.4230 0.2333; neighbours 4 O at 1.52–1.55 Å
P ×2 at 0.8417 0.0259 0.3009; neighbours 4 O at 1.51–1.56 Å
O ×2 at 0.8335 0.5459 0.8802; neighbours 1 P at 1.54 Å, 1 Mg at 2.41 Å, 2 Sr at 2.52–2.57 Å
O ×2 at 0.6487 0.4780 0.2020; neighbours 1 P at 1.53 Å, 1 Mg at 2.01 Å, 1 Sr at 2.66 Å
O ×2 at 0.6644 0.8091 0.7697; neighbours 1 P at 1.52 Å, 1 Fe at 2.05 Å, 1 Sr at 2.48 Å
O ×2 at 0.9564 0.1139 0.6833; neighbours 1 P at 1.56 Å, 1 Mg at 2.06 Å, 1 Fe at 2.13 Å, 1 Sr at 2.82 Å
O ×2 at 0.0178 0.7327 0.5861; neighbours 1 P at 1.56 Å, 2 Mg at 2.06–2.43 Å, 1 Fe at 2.33 Å
O ×2 at 0.2517 0.0029 0.8707; neighbours 1 P at 1.51 Å, 3 Sr at 2.52–3.34 Å
O ×2 at 0.3771 0.5847 0.3977; neighbours 1 P at 1.55 Å, 1 Fe at 1.98 Å, 1 Mg at 2.03 Å
O ×2 at 0.6170 0.9500 0.3617; neighbours 1 P at 1.54 Å, 2 Fe at 2.13 Å, 1 Sr at 2.89 Å
Volume 151.9 Å³ per formula unit, formation energy -3530 kJ/mol